Relaxed crystal structures (calculated, ±0.03 eV per atom)

### CaCO3
Space group P-1 (No. 2), 20 atoms in the conventional cell
Cell: a = 6.194 Å, b = 6.399 Å, c = 6.405 Å, α = 94.09 °, β = 105.84 °, γ = 106.36 °
Ca ×2; neighbours 8 O at 2.29–2.64 Å
Ca ×2; neighbours 8 O at 2.29–2.66 Å
C ×2; neighbours 3 O at 1.26–1.30 Å
C ×2; neighbours 3 O at 1.26–1.30 Å
O ×2; neighbours 1 C at 1.30 Å, 3 Ca at 2.39–2.64 Å
O ×2; neighbours 1 C at 1.29 Å, 3 Ca at 2.41–2.53 Å
O ×2; neighbours 1 C at 1.30 Å, 3 Ca at 2.41–2.48 Å
O ×2; neighbours 1 C at 1.26 Å, 2 Ca at 2.29–2.42 Å
O ×2; neighbours 1 C at 1.29 Å, 3 Ca at 2.36–2.66 Å
O ×2; neighbours 1 C at 1.26 Å, 2 Ca at 2.29–2.64 Å
Volume 57.8 Å³ per formula unit, formation energy -12.62 eV per formula unit

---

### CaC2O5
Space group P-1 (No. 2), 64 atoms in the conventional cell
Cell: a = 5.879 Å, b = 8.035 Å, c = 20.153 Å, α = 89.98 °, β = 89.91 °, γ = 87.58 °
Ca ×2; neighbours 7 O at 2.18–2.71 Å
Ca ×2; neighbours 7 O at 2.18–2.71 Å
Ca ×2; neighbours 8 O at 2.19–3.09 Å
Ca ×2; neighbours 8 O at 2.19–3.09 Å
C ×2; neighbours 2 O at 1.16 Å
C ×2; neighbours 2 O at 1.16 Å
C ×2; neighbours 2 O at 1.16 Å
C ×2; neighbours 2 O at 1.16 Å
C ×2; neighbours 2 O at 1.24–1.27 Å, 1 C at 1.55 Å
C ×2; neighbours 2 O at 1.24–1.27 Å, 1 C at 1.55 Å
C ×2; neighbours 2 O at 1.24–1.27 Å, 1 C at 1.55 Å
C ×2; neighbours 2 O at 1.24–1.27 Å, 1 C at 1.55 Å
O ×2; neighbours 1 C at 1.16 Å, 1 Ca at 2.67 Å
O ×2; neighbours 1 C at 1.16 Å, 1 Ca at 2.67 Å
O ×2; neighbours 1 C at 1.16 Å, 2 Ca at 2.64–3.09 Å
O ×2; neighbours 1 C at 1.16 Å, 2 Ca at 2.64–3.09 Å
O ×2; neighbours 1 C at 1.16 Å, 1 Ca at 2.65 Å
O ×2; neighbours 1 C at 1.16 Å, 1 Ca at 2.65 Å
O ×2; neighbours 1 C at 1.16 Å, 1 Ca at 2.71 Å
O ×2; neighbours 1 C at 1.16 Å, 1 Ca at 2.71 Å
O ×2; neighbours 1 C at 1.24 Å, 1 Ca at 2.34 Å
O ×2; neighbours 1 C at 1.24 Å, 1 Ca at 2.34 Å
O ×2; neighbours 1 C at 1.27 Å, 2 Ca at 2.39–2.52 Å
O ×2; neighbours 1 C at 1.27 Å, 2 Ca at 2.39–2.52 Å
O ×2; neighbours 1 C at 1.27 Å, 2 Ca at 2.40–2.50 Å
O ×2; neighbours 1 C at 1.27 Å, 2 Ca at 2.40–2.50 Å
O ×2; neighbours 1 C at 1.24 Å, 1 Ca at 2.35 Å
O ×2; neighbours 1 C at 1.24 Å, 1 Ca at 2.35 Å
O ×2; neighbours 1 O at 1.55 Å, 2 Ca at 2.18 Å
O ×2; neighbours 1 O at 1.55 Å, 2 Ca at 2.18 Å
O ×2; neighbours 1 O at 1.55 Å, 2 Ca at 2.20 Å
O ×2; neighbours 1 O at 1.55 Å, 2 Ca at 2.20 Å
Volume 118.9 Å³ per formula unit, formation energy -13.90 eV per formula unit

---

### CaCO3
Space group Cc (No. 9), 20 atoms in the conventional cell
Cell: a = 6.353 Å, b = 5.857 Å, c = 7.429 Å, β = 109.56 °
Ca ×4; neighbours 7 O at 2.26–2.77 Å
C ×4; neighbours 1 O at 1.14 Å
O ×4; neighbours 1 O at 1.50 Å, 2 Ca at 2.26–2.28 Å
O ×4; neighbours 1 C at 1.14 Å, 2 Ca at 2.55–2.77 Å
O ×4; neighbours 1 O at 1.50 Å, 3 Ca at 2.34–2.52 Å
Volume 65.1 Å³ per formula unit, formation energy -6.30 eV per formula unit

---

### CaCO3
Space group P6_522 (No. 179), 90 atoms in the conventional cell
Cell: a = 7.129 Å, c = 25.375 Å
Ca ×6; neighbours 8 O at 2.31–2.93 Å
Ca ×6; neighbours 8 O at 2.34–3.08 Å
Ca ×6; neighbours 8 O at 2.31–3.05 Å
C ×12; neighbours 3 O at 1.28 Å
C ×6; neighbours 3 O at 1.28 Å
O ×12; neighbours 1 C at 1.28 Å, 3 Ca at 2.34–3.05 Å
O ×12; neighbours 1 C at 1.28 Å, 2 Ca at 2.31 Å
O ×6; neighbours 1 C at 1.28 Å, 2 Ca at 2.35 Å
O ×12; neighbours 1 C at 1.29 Å, 3 Ca at 2.39–3.08 Å
O ×12; neighbours 1 C at 1.29 Å, 3 Ca at 2.37–2.93 Å
Volume 62.0 Å³ per formula unit, formation energy -12.61 eV per formula unit

---

### CaC2O4
Space group P2/m (No. 10), 28 atoms in the conventional cell
Cell: a = 6.321 Å, b = 7.267 Å, c = 9.591 Å, β = 105.64 °
Ca ×2; neighbours 7 O at 2.23–2.45 Å
Ca ×2; neighbours 7 O at 2.25–2.64 Å
C ×2; neighbours 2 O at 1.25–1.26 Å, 1 C at 1.54 Å
C ×2; neighbours 2 O at 1.25 Å, 1 C at 1.56 Å
C ×2; neighbours 2 O at 1.25 Å, 1 C at 1.55 Å
C ×2; neighbours 1 O at 1.30 Å, 1 C at 1.37 Å
O ×2; neighbours 1 C at 1.25 Å, 1 Ca at 2.43 Å
O ×4; neighbours 1 C at 1.25 Å, 2 Ca at 2.34–2.41 Å
O ×2; neighbours 1 C at 1.26 Å, 2 Ca at 2.23–2.42 Å
O ×4; neighbours 1 C at 1.25 Å, 2 Ca at 2.42–2.45 Å
O ×2; neighbours 1 C at 1.30 Å, 1 O at 1.45 Å, 2 Ca at 2.61–2.64 Å
O ×2; neighbours 1 O at 1.45 Å, 1 Ca at 2.25 Å
Volume 106.1 Å³ per formula unit, formation energy -10.71 eV per formula unit

---

### CaCO3
Space group Pnma (No. 62), 20 atoms in the conventional cell
Cell: a = 6.578 Å, b = 8.462 Å, c = 4.422 Å
Ca ×4; neighbours 8 O at 2.35–3.07 Å
C ×4; neighbours 3 O at 1.27 Å
O ×4; neighbours 1 C at 1.27 Å, 2 Ca at 2.35 Å
O ×8; neighbours 1 C at 1.29 Å, 3 Ca at 2.35–3.07 Å
Volume 61.5 Å³ per formula unit, formation energy -12.58 eV per formula unit

---

### CaCO3
Space group P1 (No. 1), 90 atoms in the conventional cell
Cell: a = 7.097 Å, b = 7.121 Å, c = 25.568 Å, α = 82.52 °, β = 82.76 °, γ = 60.35 °
Ca: neighbours 7 to 8 O at 2.27–3.14 Å
C: neighbours 3 O at 1.27–1.30 Å
O: neighbours 1 C at 1.27–1.30 Å, 2 to 3 Ca at 2.27–3.14 Å
Volume 61.7 Å³ per formula unit, formation energy -12.62 eV per formula unit

---

### CaCO3
Space group P-1 (No. 2), 50 atoms in the conventional cell
Cell: a = 6.302 Å, b = 7.603 Å, c = 12.552 Å, α = 93.90 °, β = 98.83 °, γ = 106.44 °
Ca ×2; neighbours 8 O at 2.38–2.59 Å
Ca ×2; neighbours 9 O at 2.31–2.85 Å
Ca ×2; neighbours 7 O at 2.31–2.55 Å
Ca ×2; neighbours 9 O at 2.28–2.92 Å
Ca ×2; neighbours 8 O at 2.37–2.65 Å
C ×2; neighbours 3 O at 1.26–1.30 Å
C ×2; neighbours 3 O at 1.26–1.29 Å
C ×2; neighbours 3 O at 1.27–1.29 Å
C ×2; neighbours 3 O at 1.26–1.30 Å
C ×2; neighbours 3 O at 1.26–1.29 Å
O ×2; neighbours 1 C at 1.28 Å, 3 Ca at 2.39–2.66 Å
O ×2; neighbours 1 C at 1.30 Å, 3 Ca at 2.37–2.55 Å
O ×2; neighbours 1 C at 1.26 Å, 2 Ca at 2.43–2.51 Å
O ×2; neighbours 1 C at 1.29 Å, 3 Ca at 2.40–2.59 Å
O ×2; neighbours 1 C at 1.29 Å, 3 Ca at 2.40–2.55 Å
O ×2; neighbours 1 C at 1.29 Å, 3 Ca at 2.38–2.53 Å
O ×2; neighbours 1 C at 1.29 Å, 3 Ca at 2.39–2.57 Å
O ×2; neighbours 1 C at 1.29 Å, 3 Ca at 2.39–2.57 Å
O ×2; neighbours 1 C at 1.29 Å, 3 Ca at 2.38–2.63 Å
O ×2; neighbours 1 C at 1.26 Å, 3 Ca at 2.39–2.92 Å
O ×2; neighbours 1 C at 1.30 Å, 3 Ca at 2.38–2.65 Å
O ×2; neighbours 1 C at 1.26 Å, 2 Ca at 2.31–2.45 Å
O ×2; neighbours 1 C at 1.27 Å, 2 Ca at 2.31–2.42 Å
O ×2; neighbours 1 C at 1.26 Å, 2 Ca at 2.28–2.50 Å
O ×2; neighbours 1 C at 1.29 Å, 3 Ca at 2.35–2.54 Å
Volume 56.6 Å³ per formula unit, formation energy -12.62 eV per formula unit

---

Relaxed crystal structures (±0.03 eV/atom)

### Ca10CP6O27
Space group P1 (No. 1), 44 atoms in the conventional cell
Cell: a = 6.843 Å, b = 9.349 Å, c = 9.596 Å, α = 61.04 °, β = 89.05 °, γ = 88.85 °
Ca ×1 at 0.9833 0.3419 0.3138; neighbours 8 O at 2.30–2.92 Å
Ca ×1 at 0.5051 0.6712 0.6561; neighbours 9 O at 2.31–2.94 Å
Ca ×1 at 0.0077 0.6746 0.6803; neighbours 8 O at 2.31–3.14 Å
Ca ×1 at 0.4904 0.3353 0.3403; neighbours 9 O at 2.37–2.97 Å
Ca ×1 at 0.7574 0.0216 0.7377; neighbours 9 O at 2.32–2.95 Å
Ca ×1 at 0.2381 0.9821 0.2786; neighbours 7 O at 2.29–2.62 Å
Ca ×1 at 0.7498 0.7256 0.2744; neighbours 7 O at 2.27–2.71 Å
Ca ×1 at 0.7490 0.2443 0.0169; neighbours 7 O at 2.30–3.09 Å
Ca ×1 at 0.2386 0.7535 0.9928; neighbours 8 O at 2.32–2.94 Å
Ca ×1 at 0.2354 0.2784 0.7371; neighbours 7 O at 2.29–3.07 Å
P ×1 at 0.7410 0.6376 0.9651; neighbours 4 O at 1.53–1.55 Å
P ×1 at 0.2450 0.3623 0.0325; neighbours 4 O at 1.53–1.54 Å
P ×1 at 0.7462 0.9725 0.4016; neighbours 4 O at 1.53 Å
P ×1 at 0.7437 0.4031 0.6244; neighbours 4 O at 1.52–1.54 Å
P ×1 at 0.2407 0.5943 0.3746; neighbours 4 O at 1.53–1.55 Å
P ×1 at 0.2547 0.0258 0.6020; neighbours 4 O at 1.52–1.55 Å
C ×1 at 0.5037 0.0039 0.9964; neighbours 3 O at 1.26–1.29 Å
O ×1 at 0.7434 0.5233 0.1460; neighbours 1 P at 1.54 Å, 3 Ca at 2.34–2.71 Å
O ×1 at 0.2374 0.4731 0.8507; neighbours 1 P at 1.54 Å, 3 Ca at 2.38–2.63 Å
O ×1 at 0.7331 0.1603 0.3189; neighbours 1 P at 1.54 Å, 3 Ca at 2.38–2.61 Å
O ×1 at 0.7535 0.3369 0.5050; neighbours 1 P at 1.54 Å, 3 Ca at 2.38–2.70 Å
O ×1 at 0.2360 0.6702 0.4854; neighbours 1 P at 1.54 Å, 3 Ca at 2.43–2.61 Å
O ×1 at 0.2612 0.8387 0.6702; neighbours 1 P at 1.54 Å, 3 Ca at 2.31–2.80 Å
O ×1 at 0.7415 0.5369 0.8757; neighbours 1 P at 1.55 Å, 3 Ca at 2.39–2.48 Å
O ×1 at 0.2465 0.4642 0.1199; neighbours 1 P at 1.54 Å, 3 Ca at 2.37–2.51 Å
O ×1 at 0.7871 0.8946 0.5818; neighbours 1 P at 1.55 Å, 3 Ca at 2.32–2.70 Å
O ×1 at 0.8146 0.5811 0.5458; neighbours 1 P at 1.54 Å, 3 Ca at 2.32–2.65 Å
O ×1 at 0.2015 0.4082 0.4661; neighbours 1 P at 1.55 Å, 3 Ca at 2.29–2.55 Å
O ×1 at 0.1769 0.1105 0.4296; neighbours 1 P at 1.55 Å, 3 Ca at 2.30–2.85 Å
O ×1 at 0.9244 0.7449 0.9092; neighbours 1 P at 1.54 Å, 3 Ca at 2.32–2.63 Å
O ×1 at 0.4245 0.2488 0.0851; neighbours 1 P at 1.53 Å, 3 Ca at 2.31–2.97 Å
O ×1 at 0.9097 0.9216 0.3231; neighbours 1 P at 1.53 Å, 3 Ca at 2.31–3.14 Å
O ×1 at 0.8763 0.2925 0.7664; neighbours 1 P at 1.54 Å, 3 Ca at 2.37–2.81 Å
O ×1 at 0.4421 0.6115 0.2965; neighbours 1 P at 1.53 Å, 3 Ca at 2.34–2.92 Å
O ×1 at 0.4572 0.0952 0.5896; neighbours 1 P at 1.52 Å, 3 Ca at 2.37–3.07 Å
O ×1 at 0.0645 0.2525 0.0912; neighbours 1 P at 1.54 Å, 3 Ca at 2.30–2.69 Å
O ×1 at 0.5631 0.7529 0.9121; neighbours 1 P at 1.53 Å, 3 Ca at 2.34–2.94 Å
O ×1 at 0.1170 0.0590 0.7121; neighbours 1 P at 1.54 Å, 3 Ca at 2.34–2.94 Å
O ×1 at 0.0828 0.6722 0.2453; neighbours 1 P at 1.54 Å, 3 Ca at 2.36–2.92 Å
O ×1 at 0.5349 0.4121 0.6771; neighbours 1 P at 1.52 Å, 2 Ca at 2.34 Å
O ×1 at 0.5548 0.8963 0.3877; neighbours 1 P at 1.54 Å, 3 Ca at 2.37–2.66 Å
O ×1 at 0.4957 0.1033 0.8496; neighbours 1 C at 1.26 Å, 3 Ca at 2.29–3.09 Å
O ×1 at 0.3462 0.9398 0.0741; neighbours 1 C at 1.28 Å, 2 Ca at 2.29–2.36 Å
O ×1 at 0.6738 0.9714 0.0613; neighbours 1 C at 1.29 Å, 3 Ca at 2.27–2.95 Å
Volume 537.0 Å³ per formula unit, formation energy -3.191 eV/atom

---

### Ca5CP3O12
Space group P-3 (No. 147), 42 atoms in the conventional cell
Cell: a = 9.418 Å, c = 6.818 Å
Ca ×2 at 0.3333 0.6667 0.4879; neighbours 9 O at 2.43–2.58 Å
Ca ×2 at 0.6667 0.3333 0.0173; neighbours 9 O at 2.35–3.06 Å
Ca ×6 at 0.2481 0.2566 0.7491; neighbours 6 O at 2.33–2.68 Å, 1 C at 2.61 Å
P ×6 at 0.3996 0.0299 0.7519; neighbours 4 O at 1.53 Å
C ×2 at 0.0000 0.0000 0.5917; neighbours 1 C at 1.25 Å, 3 Ca at 2.61 Å
O ×6 at 0.1567 0.4841 0.7444; neighbours 1 P at 1.54 Å, 3 Ca at 2.35–2.68 Å
O ×6 at 0.5862 0.1191 0.7889; neighbours 1 P at 1.54 Å, 3 Ca at 2.34–2.58 Å
O ×6 at 0.3764 0.0985 0.5584; neighbours 1 P at 1.53 Å, 3 Ca at 2.33–2.68 Å
O ×6 at 0.6853 0.9270 0.0857; neighbours 1 P at 1.53 Å, 3 Ca at 2.37–3.06 Å
Volume 261.9 Å³ per formula unit, formation energy -3.075 eV/atom